# Crystal structures (computed, from a machine-learned potential, ±1.2 kcal/mol per atom)

BeHfSi
Space group P6_3/mmc (No. 194), 6 atoms in the conventional cell
Cell: a = 3.686 Å, c = 7.105 Å
Hf ×2 at 0.0000 0.0000 0.0000; neighbours 6 Si at 2.77 Å, 6 Be at 2.77 Å, 8 Hf at 3.55–3.69 Å
Be ×2 at 0.3333 0.6667 0.2500; neighbours 3 Si at 2.13 Å, 6 Hf at 2.77 Å
Si ×2 at 0.3333 0.6667 0.7500; neighbours 3 Be at 2.13 Å, 6 Hf at 2.77 Å
Volume 41.8 Å³ per formula unit, formation energy -48 kcal/mol

Be2HfTi
Space group P4/mmm (No. 123), 4 atoms in the conventional cell
Cell: a = 4.271 Å, c = 3.046 Å
Hf ×1 at 0.0000 0.0000 0.5000; neighbours 8 Be at 2.62 Å, 4 Ti at 3.02 Å, 6 Hf at 3.05–4.27 Å
Ti ×1 at 0.5000 0.5000 0.5000; neighbours 8 Be at 2.62 Å, 4 Hf at 3.02 Å, 2 Ti at 3.05 Å
Be ×2 at 0.0000 0.5000 0.0000; neighbours 4 Ti at 2.62 Å, 4 Hf at 2.62 Å
Volume 55.6 Å³ per formula unit, formation energy -11 kcal/mol

BeHgO3
Space group Pm-3m (No. 221), 5 atoms in the conventional cell
Cell: a = 3.604 Å
Be ×1 at 0.0000 0.0000 0.0000; neighbours 6 O at 1.80 Å
Hg ×1 at 0.5000 0.5000 0.5000; neighbours 12 O at 2.55 Å
O ×3 at 0.0000 0.0000 0.5000; neighbours 2 Be at 1.80 Å, 4 Hg at 2.55 Å
Volume 46.8 Å³ per formula unit, formation energy -73 kcal/mol